# Relaxed crystal structures (calculated, ±0.7 kcal/mol per atom)

### Pt2CN4O7
Space group P2_1/c (No. 14), 56 atoms in the conventional cell
Cell: a = 7.593 Å, b = 10.124 Å, c = 13.198 Å, β = 116.27 °
Pt ×4 at 0.0107 0.3642 0.3500; neighbours 2 N at 1.79–1.93 Å, 2 O at 1.86–2.07 Å
Pt ×4 at 0.3202 0.5420 0.5259; neighbours 2 N at 1.78–2.10 Å, 2 O at 1.88–2.14 Å
C ×4 at 0.8450 0.7432 0.3414; neighbours 2 O at 1.16 Å
N ×4 at 0.9712 0.1907 0.3550; neighbours 1 O at 1.13 Å, 1 Pt at 1.79 Å
N ×4 at 0.7877 0.4036 0.2079; neighbours 1 Pt at 1.93 Å
N ×4 at 0.5282 0.4712 0.6832; neighbours 1 O at 1.16 Å, 1 Pt at 2.10 Å
N ×4 at 0.3820 0.7128 0.5427; neighbours 1 O at 1.13 Å, 1 Pt at 1.78 Å
O ×4 at 0.2604 0.3610 0.5025; neighbours 2 Pt at 1.88–2.07 Å
O ×4 at 0.0858 0.5405 0.3586; neighbours 2 Pt at 1.86–2.14 Å
O ×4 at 0.7191 0.6939 0.2639; neighbours 1 C at 1.16 Å
O ×4 at 0.9696 0.7985 0.4157; neighbours 1 C at 1.16 Å
O ×4 at 0.5840 0.9618 0.2626; neighbours 1 N at 1.16 Å
O ×4 at 0.9749 0.0809 0.3724; neighbours 1 N at 1.13 Å
O ×4 at 0.4168 0.8216 0.5431; neighbours 1 N at 1.13 Å
Volume 227.5 Å³ per formula unit, formation energy 40 kcal/mol

### RbC4N3O4
Space group P-1 (No. 2), 24 atoms in the conventional cell
Cell: a = 5.415 Å, b = 7.826 Å, c = 8.500 Å, α = 101.97 °, β = 96.35 °, γ = 101.00 °
Rb ×2 at 0.4851 0.1333 0.7864; neighbours 6 O at 2.86–3.34 Å, 3 N at 3.12–3.23 Å
C ×2 at 0.7205 0.3791 0.1716; neighbours 1 O at 1.16 Å, 1 N at 1.22 Å
C ×2 at 0.0023 0.7397 0.5526; neighbours 1 N at 1.16 Å, 1 C at 1.48 Å
C ×2 at 0.0458 0.2193 0.1061; neighbours 1 O at 1.22 Å, 2 N at 1.34–1.45 Å
C ×2 at 0.1735 0.1638 0.3628; neighbours 1 O at 1.24 Å, 1 N at 1.33 Å, 1 C at 1.48 Å
N ×2 at 0.1995 0.1609 0.2082; neighbours 2 C at 1.33 Å, 1 Rb at 3.12 Å
N ×2 at 0.8016 0.2428 0.1507; neighbours 2 C at 1.22–1.45 Å, 2 Rb at 3.23 Å
N ×2 at 0.0992 0.6741 0.4479; neighbours 1 C at 1.16 Å, 1 O at 1.22 Å
O ×2 at 0.9118 0.7614 0.0277; neighbours 1 C at 1.22 Å, 2 Rb at 2.95–3.34 Å
O ×2 at 0.2979 0.0911 0.4492; neighbours 1 C at 1.24 Å, 2 Rb at 2.86–2.89 Å
O ×2 at 0.2071 0.6004 0.3441; neighbours 1 N at 1.22 Å, 1 Rb at 2.90 Å
O ×2 at 0.3742 0.4988 0.8038; neighbours 1 C at 1.16 Å, 1 Rb at 3.01 Å
Volume 170.8 Å³ per formula unit, formation energy -128 kcal/mol

### Re3C14NO16
Space group P2_1/c (No. 14), 136 atoms in the conventional cell
Cell: a = 9.096 Å, b = 17.590 Å, c = 13.323 Å, β = 94.88 °
Re ×4 at 0.2929 0.1220 0.8908; neighbours 5 C at 1.91–2.22 Å, 1 O at 2.18 Å
Re ×4 at 0.2192 0.0875 0.4026; neighbours 5 C at 1.94–2.03 Å, 1 O at 2.16 Å
Re ×4 at 0.6264 0.2255 0.0125; neighbours 5 C at 1.95–2.27 Å, 1 N at 2.13 Å
C ×4 at 0.4653 0.8099 0.8646; neighbours 1 O at 1.14 Å, 1 Re at 2.00 Å
C ×4 at 0.7162 0.2539 0.8857; neighbours 1 O at 1.14 Å, 1 Re at 2.00 Å
C ×4 at 0.1926 0.8302 0.9473; neighbours 1 O at 1.14 Å, 1 Re at 1.95 Å
C ×4 at 0.5314 0.1170 0.9414; neighbours 1 O at 1.20 Å, 2 Re at 2.22–2.27 Å
C ×4 at 0.3430 0.1452 0.7524; neighbours 1 O at 1.15 Å, 1 Re at 1.98 Å
C ×4 at 0.2867 0.4845 0.0144; neighbours 1 O at 1.14 Å, 1 Re at 2.01 Å
C ×4 at 0.2934 0.4825 0.3509; neighbours 1 O at 1.15 Å, 1 Re at 1.91 Å
C ×4 at 0.8435 0.6620 0.2088; neighbours 1 O at 1.13 Å, 1 Re at 2.03 Å
C ×4 at 0.2509 0.4100 0.5305; neighbours 1 O at 1.14 Å, 1 Re at 2.01 Å
C ×4 at 0.0791 0.3692 0.3520; neighbours 1 O at 1.15 Å, 1 Re at 1.98 Å
C ×4 at 0.6513 0.9718 0.6866; neighbours 1 O at 1.13 Å, 1 Re at 2.03 Å
C ×4 at 0.1001 0.3516 0.9945; neighbours 1 O at 1.14 Å, 1 Re at 2.01 Å
C ×4 at 0.3022 0.8194 0.4216; neighbours 1 O at 1.15 Å, 1 Re at 1.96 Å
C ×4 at 0.9458 0.5215 0.1373; neighbours 1 O at 1.15 Å, 1 Re at 1.94 Å
N ×4 at 0.5752 0.7225 0.0437; neighbours 2 O at 1.26 Å, 1 Re at 2.13 Å
O ×4 at 0.3935 0.9389 0.0622; neighbours 1 C at 1.20 Å
O ×4 at 0.2275 0.7718 0.6841; neighbours 1 C at 1.14 Å
O ×4 at 0.9671 0.6832 0.9542; neighbours 1 C at 1.14 Å
O ×4 at 0.0426 0.4815 0.1595; neighbours 1 C at 1.15 Å
O ×4 at 0.7427 0.3738 0.1182; neighbours 1 C at 1.15 Å
O ×4 at 0.0452 0.8692 0.1721; neighbours 1 C at 1.15 Å
O ×4 at 0.8804 0.7047 0.2695; neighbours 1 C at 1.13 Å
O ×4 at 0.2972 0.5442 0.3226; neighbours 1 C at 1.15 Å
O ×4 at 0.3255 0.5264 0.0758; neighbours 1 C at 1.14 Å
O ×4 at 0.4226 0.9929 0.2678; neighbours 1 C at 1.13 Å
O ×4 at 0.0857 0.6366 0.4281; neighbours 1 C at 1.14 Å
O ×4 at 0.5837 0.8494 0.5496; neighbours 1 N at 1.27 Å, 1 Re at 2.16 Å
O ×4 at 0.5193 0.8281 0.7939; neighbours 1 C at 1.14 Å
O ×4 at 0.7785 0.5707 0.3920; neighbours 1 C at 1.14 Å
O ×4 at 0.3688 0.1541 0.6703; neighbours 1 C at 1.15 Å
O ×4 at 0.6925 0.7427 0.5721; neighbours 1 N at 1.26 Å, 1 Re at 2.18 Å
Volume 531.0 Å³ per formula unit, formation energy -548 kcal/mol

### Rh6C19NO15
Space group P2_1/c (No. 14), 164 atoms in the conventional cell
Cell: a = 9.336 Å, b = 17.413 Å, c = 16.642 Å, β = 102.88 °
Rh ×4 at 0.9994 0.4203 0.5001; neighbours 4 C at 2.02–2.08 Å, 5 Rh at 2.78–2.82 Å
Rh ×4 at 0.0426 0.3035 0.6201; neighbours 3 C at 1.91–2.14 Å, 4 Rh at 2.69–2.82 Å
Rh ×4 at 0.9983 0.1924 0.5005; neighbours 4 C at 1.92–2.17 Å, 4 Rh at 2.74 Å
Rh ×4 at 0.9549 0.3030 0.3805; neighbours 3 C at 1.91–2.14 Å, 4 Rh at 2.69–2.82 Å
Rh ×4 at 0.7924 0.3038 0.5026; neighbours 4 C at 1.91–2.25 Å, 4 Rh at 2.69–2.81 Å
Rh ×4 at 0.2051 0.3032 0.4980; neighbours 4 C at 1.91–2.25 Å, 4 Rh at 2.69–2.81 Å
C ×4 at 0.9092 0.5003 0.5618; neighbours 1 O at 1.16 Å, 2 Rh at 2.02 Å
C ×4 at 0.1921 0.3986 0.5874; neighbours 1 O at 1.16 Å, 2 Rh at 2.08–2.25 Å
C ×4 at 0.8063 0.3990 0.4130; neighbours 1 O at 1.16 Å, 2 Rh at 2.08–2.25 Å
C ×4 at 0.9736 0.3629 0.7004; neighbours 1 O at 1.14 Å, 1 Rh at 1.91 Å
C ×4 at 0.2023 0.2578 0.6983; neighbours 1 O at 1.14 Å, 1 Rh at 1.92 Å
C ×4 at 0.8760 0.2170 0.5939; neighbours 1 O at 1.17 Å, 3 Rh at 2.14–2.17 Å
C ×4 at 0.1342 0.1200 0.5624; neighbours 1 O at 1.13 Å, 1 Rh at 1.92 Å
C ×4 at 0.8620 0.1199 0.4392; neighbours 1 O at 1.14 Å, 1 Rh at 1.92 Å
C ×4 at 0.1205 0.2161 0.4071; neighbours 1 O at 1.17 Å, 3 Rh at 2.14–2.16 Å
C ×4 at 0.0234 0.3623 0.2999; neighbours 1 O at 1.14 Å, 1 Rh at 1.91 Å
C ×4 at 0.7949 0.2572 0.3026; neighbours 1 O at 1.14 Å, 1 Rh at 1.92 Å
C ×4 at 0.6745 0.3583 0.5639; neighbours 1 O at 1.14 Å, 1 Rh at 1.91 Å
C ×4 at 0.6283 0.2489 0.4380; neighbours 1 O at 1.14 Å, 1 Rh at 1.92 Å
C ×4 at 0.3231 0.3571 0.4363; neighbours 1 O at 1.14 Å, 1 Rh at 1.91 Å
C ×4 at 0.3692 0.2485 0.5628; neighbours 1 O at 1.14 Å, 1 Rh at 1.92 Å
C ×4 at 0.1824 0.4959 0.8938; neighbours 1 C at 1.33 Å
C ×4 at 0.3886 0.4980 0.8131; neighbours 2 C at 1.25–1.35 Å
C ×4 at 0.2882 0.4964 0.8520; neighbours 2 C at 1.25–1.33 Å
C ×4 at 0.5028 0.4996 0.7753; neighbours 1 N at 1.17 Å, 1 C at 1.35 Å
N ×4 at 0.6021 0.5008 0.7433; neighbours 1 C at 1.17 Å
O ×4 at 0.8350 0.5005 0.6094; neighbours 1 C at 1.16 Å
O ×4 at 0.2901 0.4252 0.6349; neighbours 1 C at 1.16 Å
O ×4 at 0.7084 0.4257 0.3655; neighbours 1 C at 1.16 Å
O ×4 at 0.9327 0.3977 0.7486; neighbours 1 C at 1.14 Å
O ×4 at 0.2981 0.2301 0.7434; neighbours 1 C at 1.14 Å
O ×4 at 0.8180 0.1772 0.6338; neighbours 1 C at 1.17 Å
O ×4 at 0.2208 0.0805 0.5997; neighbours 1 C at 1.13 Å
O ×4 at 0.7749 0.0804 0.4024; neighbours 1 C at 1.14 Å
O ×4 at 0.1781 0.1760 0.3672; neighbours 1 C at 1.17 Å
O ×4 at 0.0637 0.3971 0.2516; neighbours 1 C at 1.14 Å
O ×4 at 0.6992 0.2292 0.2578; neighbours 1 C at 1.14 Å
O ×4 at 0.5985 0.3872 0.5994; neighbours 1 C at 1.14 Å
O ×4 at 0.5318 0.2130 0.4039; neighbours 1 C at 1.14 Å
O ×4 at 0.3991 0.3858 0.4007; neighbours 1 C at 1.14 Å
O ×4 at 0.4659 0.2128 0.5972; neighbours 1 C at 1.14 Å
Volume 659.3 Å³ per formula unit, formation energy -320 kcal/mol

### Ru4C12N2O13
Space group P-1 (No. 2), 124 atoms in the conventional cell
Cell: a = 9.596 Å, b = 13.778 Å, c = 16.267 Å, α = 98.03 °, β = 96.89 °, γ = 108.38 °
Ru: neighbours 3 C at 1.90–1.97 Å, 1 to 2 N at 1.91–2.17 Å
C: neighbours 1 O at 1.14 Å, 1 Ru at 1.90–1.97 Å
N: neighbours 0 to 1 O at 1.20 Å, 2 to 4 Ru at 1.91–2.17 Å
O: neighbours 0 to 1 N at 1.20 Å, 0 to 1 C at 1.14 Å
Volume 497.5 Å³ per formula unit, formation energy -431 kcal/mol

### Ru3C10N2O12
Space group P2_1/c (No. 14), 108 atoms in the conventional cell
Cell: a = 7.529 Å, b = 25.815 Å, c = 9.723 Å, β = 118.77 °
Ru ×4 at 0.6244 0.8403 0.8967; neighbours 4 C at 1.93–1.95 Å
Ru ×4 at 0.9818 0.1183 0.8915; neighbours 3 C at 1.93–1.96 Å, 2 N at 2.03 Å
Ru ×4 at 0.2153 0.4088 0.7488; neighbours 3 C at 1.95 Å, 2 N at 2.02–2.04 Å
C ×4 at 0.4756 0.4442 0.8650; neighbours 1 O at 1.14 Å, 1 Ru at 1.96 Å
C ×4 at 0.9391 0.9547 0.6897; neighbours 1 O at 1.14 Å, 1 Ru at 1.95 Å
C ×4 at 0.8711 0.1860 0.7968; neighbours 1 O at 1.14 Å, 1 Ru at 1.96 Å
C ×4 at 0.7221 0.0842 0.7828; neighbours 1 O at 1.14 Å, 1 Ru at 1.93 Å
C ×4 at 0.5566 0.8000 0.0317; neighbours 1 O at 1.14 Å, 1 Ru at 1.93 Å
C ×4 at 0.7852 0.7840 0.8798; neighbours 1 O at 1.14 Å, 1 Ru at 1.95 Å
C ×4 at 0.9307 0.6044 0.7649; neighbours 1 O at 1.14 Å, 1 Ru at 1.96 Å
C ×4 at 0.5054 0.9016 0.9360; neighbours 1 O at 1.14 Å, 1 Ru at 1.95 Å
C ×4 at 0.3865 0.8291 0.6956; neighbours 1 O at 1.14 Å, 1 Ru at 1.93 Å
C ×4 at 0.2892 0.3593 0.9199; neighbours 1 O at 1.14 Å, 1 Ru at 1.95 Å
N ×4 at 0.8622 0.9414 0.9633; neighbours 1 O at 1.21 Å, 2 Ru at 2.04 Å
N ×4 at 0.0273 0.8678 0.9065; neighbours 1 O at 1.21 Å, 2 Ru at 2.02 Å
O ×4 at 0.1829 0.0169 0.0059; neighbours 1 N at 1.21 Å
O ×4 at 0.2457 0.8244 0.5763; neighbours 1 C at 1.14 Å
O ×4 at 0.0335 0.5198 0.1544; neighbours 1 C at 1.14 Å
O ×4 at 0.8066 0.2254 0.7448; neighbours 1 C at 1.14 Å
O ×4 at 0.8752 0.9032 0.3532; neighbours 1 C at 1.14 Å
O ×4 at 0.5033 0.7762 0.1037; neighbours 1 C at 1.14 Å
O ×4 at 0.6649 0.6712 0.9843; neighbours 1 C at 1.14 Å
O ×4 at 0.1389 0.8400 0.8822; neighbours 1 N at 1.21 Å
O ×4 at 0.6311 0.0370 0.4329; neighbours 1 C at 1.14 Å
O ×4 at 0.4345 0.9341 0.2831; neighbours 1 C at 1.14 Å
O ×4 at 0.4321 0.9369 0.9585; neighbours 1 C at 1.14 Å
O ×4 at 0.1173 0.2488 0.1255; neighbours 1 C at 1.14 Å
Volume 414.1 Å³ per formula unit, formation energy -373 kcal/mol